# Relaxed crystal structures (computed, ±0.7 kcal/mol per atom)

KEuBiZrO6
Space group P4_2/nnm (No. 134), 40 atoms in the conventional cell
Cell: a = 8.256 Å, c = 8.162 Å
K ×4; neighbours 12 O at 2.80–3.13 Å
Eu ×2; neighbours 12 O at 2.57–3.02 Å
Eu ×2; neighbours 12 O at 2.68–3.27 Å
Zr ×4; neighbours 6 O at 2.07 Å
Bi ×4; neighbours 6 O at 2.07 Å
O ×8; neighbours 1 Bi at 2.07 Å, 1 Zr at 2.07 Å, 2 Eu at 2.57–3.27 Å, 2 K at 2.94 Å
O ×16; neighbours 1 Bi at 2.08 Å, 1 Zr at 2.08 Å, 2 Eu at 2.68–3.02 Å, 2 K at 2.80–3.13 Å
Volume 139.1 Å³ per formula unit, formation energy -572 kcal/mol
Same arrangement of atoms: KSrNdMnO6, KSrBiZrO6, KSrCeSbO6, KSrTbBiO6

---

KEuBiZrO6
Space group F-43m (No. 216), 40 atoms in the conventional cell
Cell: a = 8.243 Å
K ×4; neighbours 12 O at 2.91 Å
Eu ×4; neighbours 12 O at 2.91 Å
Zr ×4; neighbours 6 O at 2.06 Å
Bi ×4; neighbours 6 O at 2.06 Å
O ×24; neighbours 1 Bi at 2.06 Å, 1 Zr at 2.06 Å, 2 K at 2.91 Å, 2 Eu at 2.91 Å
Volume 140.0 Å³ per formula unit, formation energy -565 kcal/mol
Same arrangement of atoms: SrCrSnWO6, SrCrSnSbO6, SrTbEuSbO6, KEuDyBiO6